## Relaxed crystal structures (computed, from a machine-learned potential, ±0.05 eV/atom)

### NdRhGe2
Space group Cmcm (No. 63), 16 atoms in the conventional cell
Cell: a = 4.261 Å, b = 17.020 Å, c = 4.283 Å
Nd ×4 at 0.5000 0.6078 0.7500; neighbours 10 Ge at 3.22–3.29 Å, 5 Rh at 3.26–3.62 Å, 6 Nd at 4.25–4.28 Å
Ge ×4 at 0.5000 0.9603 0.7500; neighbours 1 Rh at 2.38 Å, 2 Ge at 2.53 Å, 6 Nd at 3.24–3.29 Å
Ge ×4 at 0.0000 0.7495 0.7500; neighbours 4 Rh at 2.45 Å, 4 Nd at 3.22–3.24 Å
Rh ×4 at 0.5000 0.8207 0.7500; neighbours 5 Ge at 2.38–2.45 Å, 5 Nd at 3.26–3.62 Å
Volume 77.7 Å³ per formula unit, formation energy -0.904 eV/atom

---

### NdRu2Ge2
Space group I4/mmm (No. 139), 10 atoms in the conventional cell
Cell: a = 4.252 Å, c = 9.883 Å
Nd ×2 at 0.5000 0.5000 0.5000; neighbours 8 Ru at 3.26 Å, 10 Ge at 3.28–3.63 Å, 4 Nd at 4.25 Å
Ge ×4 at 0.5000 0.5000 0.1324; neighbours 4 Ru at 2.42 Å, 1 Ge at 2.62 Å, 5 Nd at 3.28–3.63 Å
Ru ×4 at 0.5000 0.0000 0.2500; neighbours 4 Ge at 2.42 Å, 4 Ru at 3.01 Å, 4 Nd at 3.26 Å
Volume 89.4 Å³ per formula unit, formation energy -0.722 eV/atom
Same arrangement of atoms: PrNi2Si2, SrPd2Sb2, ThCo2Si2, NdRu2Si2

---

### Nd2RuGe2
Space group C2/m (No. 12), 20 atoms in the conventional cell
Cell: a = 10.989 Å, b = 4.319 Å, c = 10.459 Å, β = 119.23 °
Nd ×4 at 0.4977 0.5000 0.3252; neighbours 7 Ge at 2.99–3.44 Å, 4 Ru at 3.12–3.29 Å, 7 Nd at 3.63–4.32 Å
Nd ×4 at 0.1866 0.0000 0.1080; neighbours 6 Ge at 2.97–3.30 Å, 2 Ru at 3.40 Å, 9 Nd at 3.59–4.32 Å
Ge ×4 at 0.3480 0.0000 0.4327; neighbours 3 Ru at 2.46–2.49 Å, 6 Nd at 2.97–3.44 Å
Ge ×4 at 0.4952 0.0000 0.1257; neighbours 1 Ru at 2.61 Å, 1 Ge at 2.68 Å, 7 Nd at 2.99–3.30 Å
Ru ×4 at 0.7745 0.5000 0.6236; neighbours 4 Ge at 2.46–2.61 Å, 6 Nd at 3.12–3.40 Å, 2 Ru at 3.21 Å
Volume 108.3 Å³ per formula unit, formation energy -0.829 eV/atom